# Relaxed crystal structure (calculated, machine-learned potential, ±0.04 eV/atom)

MnFeU2Se6
Space group C2/m (No. 12), 20 atoms in the conventional cell
Cell: a = 12.460 Å, b = 3.922 Å, c = 9.138 Å, β = 90.00 °
U ×4 at 0.7527 0.5000 0.7464; neighbours 8 Se at 2.86–3.14 Å
Mn ×2 at 0.5000 0.0000 0.0000; neighbours 6 Se at 2.56–2.73 Å
Fe ×2 at 0.0000 0.5000 0.5000; neighbours 6 Se at 2.49–2.70 Å
Se ×4 at 0.8537 0.0000 0.9418; neighbours 2 Mn at 2.73 Å, 3 U at 2.94–3.14 Å
Se ×4 at 0.8577 0.0000 0.5581; neighbours 2 Fe at 2.70 Å, 3 U at 2.92–3.10 Å
Se ×4 at 0.5858 0.0000 0.7461; neighbours 1 Fe at 2.49 Å, 1 Mn at 2.56 Å, 2 U at 2.86 Å
Volume 223.3 Å³ per formula unit, formation energy -1.207 eV/atom

---

# Relaxed crystal structure (±1.2 kcal/mol per atom)

MnFeSi2
Space group P2_1 (No. 4), 8 atoms in the conventional cell
Cell: a = 4.485 Å, b = 4.474 Å, c = 4.489 Å, β = 90.31 °
Mn ×2 at 0.8884 0.3643 0.3668; neighbours 7 Si at 2.29–2.53 Å, 2 Mn at 2.72 Å, 4 Fe at 2.74–2.77 Å
Fe ×2 at 0.3856 0.6364 0.1377; neighbours 7 Si at 2.26–2.52 Å, 4 Mn at 2.74–2.77 Å, 2 Fe at 2.76 Å
Si ×2 at 0.0940 0.3432 0.8486; neighbours 3 Fe at 2.26–2.51 Å, 4 Mn at 2.35–2.53 Å
Si ×2 at 0.5920 0.6562 0.6604; neighbours 3 Mn at 2.29–2.51 Å, 4 Fe at 2.33–2.52 Å
Volume 45.0 Å³ per formula unit, formation energy -34 kcal/mol